## Crystal structure (calculated, from a machine-learned potential, ±0.7 kcal/mol per atom)

BaMnGaF7
Space group C2/c (No. 15), 80 atoms in the conventional cell
Cell: a = 13.688 Å, b = 5.255 Å, c = 14.576 Å, β = 91.14 °
Ba ×8 at 0.1902 0.9553 0.1213; neighbours 12 F at 2.67–3.22 Å
Mn ×4 at 0.5000 0.9538 0.2500; neighbours 6 F at 2.07–2.26 Å
Mn ×4 at 0.5000 0.0000 0.0000; neighbours 6 F at 2.06–2.17 Å
Ga ×8 at 0.3807 0.4962 0.6256; neighbours 6 F at 1.86–1.94 Å
F ×8 at 0.3712 0.8009 0.0473; neighbours 1 Ga at 1.94 Å, 1 Mn at 2.17 Å, 2 Ba at 2.84–2.91 Å
F ×8 at 0.4431 0.0842 0.3715; neighbours 2 Mn at 2.06 Å, 1 Ba at 2.67 Å
F ×8 at 0.1642 0.2141 0.2779; neighbours 1 Ga at 1.90 Å, 2 Ba at 2.69–2.76 Å
F ×8 at 0.4941 0.3902 0.8414; neighbours 1 Ga at 1.86 Å, 1 Mn at 2.25 Å, 1 Ba at 2.72 Å
F ×8 at 0.2485 0.9429 0.4114; neighbours 1 Ga at 1.87 Å, 3 Ba at 2.74–3.22 Å
F ×8 at 0.3797 0.7798 0.7022; neighbours 1 Ga at 1.86 Å, 1 Mn at 2.26 Å, 2 Ba at 3.03–3.15 Å
F ×8 at 0.0816 0.8309 0.4807; neighbours 1 Ga at 1.88 Å, 1 Mn at 2.09 Å, 1 Ba at 2.75 Å
Volume 131.0 Å³ per formula unit, formation energy -781 kcal/mol